# Crystal structure (computed, ±0.03 eV/atom)

### CoTa2O7
Space group P2_1/c (No. 14), 80 atoms in the conventional cell
Cell: a = 7.191 Å, b = 14.491 Å, c = 10.717 Å, β = 113.87 °
Ta ×4 at 0.7968 0.8917 0.9385; neighbours 6 O at 1.80–2.37 Å
Ta ×4 at 0.3728 0.0396 0.6947; neighbours 6 O at 1.87–2.10 Å
Ta ×4 at 0.3954 0.7250 0.7620; neighbours 6 O at 1.81–2.20 Å
Ta ×4 at 0.9448 0.1093 0.4456; neighbours 6 O at 1.84–2.23 Å
Co ×4 at 0.6200 0.6302 0.0985; neighbours 4 O at 1.81–1.91 Å
Co ×4 at 0.8898 0.7717 0.2425; neighbours 6 O at 1.78–1.91 Å
O ×4 at 0.8990 0.0226 0.9572; neighbours 1 O at 1.52 Å, 2 Ta at 2.01–2.37 Å
O ×4 at 0.9455 0.8170 0.8811; neighbours 1 Ta at 1.80 Å, 1 Co at 1.88 Å
O ×4 at 0.8468 0.8612 0.1145; neighbours 1 Co at 1.82 Å, 1 Ta at 1.83 Å
O ×4 at 0.7489 0.3007 0.9082; neighbours 2 Ta at 1.84–2.02 Å
O ×4 at 0.1322 0.3655 0.1390; neighbours 1 Co at 1.91 Å, 2 Ta at 2.00–2.10 Å
O ×4 at 0.1142 0.3277 0.8732; neighbours 2 Co at 1.89–1.91 Å, 1 Ta at 1.92 Å
O ×4 at 0.4015 0.4484 0.7737; neighbours 1 Co at 1.84 Å, 2 Ta at 2.01–2.29 Å
O ×4 at 0.7910 0.4528 0.7675; neighbours 2 Ta at 1.88–1.99 Å
O ×4 at 0.8161 0.5001 0.0015; neighbours 3 Ta at 2.04–2.23 Å
O ×4 at 0.4479 0.8858 0.1670; neighbours 2 Ta at 1.87–2.02 Å
O ×4 at 0.6278 0.7431 0.1834; neighbours 2 Co at 1.78–1.86 Å, 1 Ta at 2.20 Å
O ×4 at 0.5442 0.6795 0.3798; neighbours 2 Ta at 1.89–1.96 Å
O ×4 at 0.1642 0.7855 0.2891; neighbours 1 Ta at 1.81 Å, 1 Co at 1.84 Å
O ×4 at 0.5207 0.8733 0.4142; neighbours 1 Co at 1.81 Å, 2 Ta at 2.07 Å
Volume 127.7 Å³ per formula unit, formation energy -2.197 eV/atom

* * *

# Co4Ta2O9 polymorphs (±7 meV/atom)

A) Pbcn, 162.7 Å³ per formula unit, relative energy 5 meV/atom; a = 8.853 Å, b = 5.144 Å, c = 14.288 Å
   Ta (0.520, 0.998, 0.856): 6 O at 1.84–2.23 Å
   Co (0.836, 1.000, 0.693): 6 O at 2.00–2.24 Å
   Co (0.164, 0.003, 0.501): 6 O at 2.00–2.24 Å
   O (0.645, 0.144, 0.250): 2 Ta at 2.01–2.23 Å, 2 Co at 2.02 Å
   O (0.666, 0.162, 0.926): 1 Ta at 1.84 Å, 2 Co at 2.00–2.04 Å
   O (0.994, 0.168, 0.587): 1 Ta at 1.90 Å, 3 Co at 2.07–2.23 Å
   O (0.664, 0.171, 0.596): 1 Ta at 1.98 Å, 4 Co at 2.17–2.24 Å
   O (0.000, 0.216, 0.250): 2 Co at 2.00 Å, 2 Ta at 2.12 Å

B) P-3c1, 161.7 Å³ per formula unit, relative energy 0 meV/atom; a = 5.150 Å, c = 14.082 Å
   Ta (0.000, 0.000, 0.643): 6 O at 1.90–2.12 Å
   Co (0.333, 0.667, 0.515): 6 O at 2.06–2.15 Å
   Co (0.333, 0.667, 0.809): 6 O at 2.02–2.22 Å
   O (0.000, 0.713, 0.250): 2 Co at 2.02 Å, 2 Ta at 2.12 Å
   O (0.024, 0.680, 0.916): 1 Ta at 1.90 Å, 3 Co at 2.06–2.22 Å

* * *

# Crystal structure (±3 kJ/mol per atom)

### Mg2CoTa2O8
Space group C2/c (No. 15), 52 atoms in the conventional cell
Cell: a = 18.813 Å, b = 5.909 Å, c = 5.136 Å, β = 90.14 °
Mg ×8 at 0.7725 0.3564 0.7546; neighbours 6 O at 1.97–2.41 Å
Ta ×8 at 0.6154 0.3352 0.7459; neighbours 6 O at 1.83–2.32 Å
Co ×4 at 0.5000 0.8533 0.7500; neighbours 6 O at 2.07–2.13 Å
O ×8 at 0.5701 0.3879 0.0814; neighbours 2 Ta at 1.95–2.03 Å, 1 Co at 2.13 Å
O ×8 at 0.5588 0.1242 0.5892; neighbours 1 Ta at 1.83 Å, 2 Co at 2.07–2.12 Å
O ×8 at 0.6858 0.3982 0.4546; neighbours 3 Mg at 2.01–2.41 Å, 2 Ta at 2.03–2.32 Å
O ×8 at 0.6912 0.8550 0.3811; neighbours 1 Ta at 1.94 Å, 3 Mg at 1.97–2.08 Å
Volume 142.7 Å³ per formula unit, formation energy −3570 kJ/mol

* * *

# Co2Ta9S6 polymorphs (±3 kcal/mol)

a) P-62m, 298.5 Å³ per formula unit, energy above the lowest 0.0 kcal/mol; a = 10.244 Å, c = 6.570 Å
   Ta (0.739, 0.190, 0.000): 3 S at 2.37–2.48 Å, 2 Co at 2.43 Å
   Ta (0.470, 0.260, 0.500): 3 S at 2.42–2.54 Å, 2 Co at 2.55 Å
   Ta (0.544, 0.544, 0.749): 3 S at 2.50–2.56 Å
   Co (0.667, 0.333, 0.780): 6 Ta at 2.43–2.55 Å, 1 Co at 2.89 Å
   S (0.295, 0.295, 0.262): 5 Ta at 2.48–2.56 Å
   S (0.730, 0.730, 0.000): 4 Ta at 2.37–2.52 Å
   S (0.271, 0.000, 0.500): 4 Ta at 2.42–2.50 Å
b) P-62m, 298.6 Å³ per formula unit, energy above the lowest 2.0 kcal/mol; a = 10.175 Å, c = 3.330 Å
   Ta (0.000, 0.545, 0.500): 3 S at 2.51–2.55 Å
   Ta (0.262, 0.800, 0.000): 3 S at 2.40–2.52 Å, 2 Co at 2.47 Å
   Co (0.333, 0.667, 0.500): 6 Ta at 2.47 Å, 2 Co at 3.33 Å
   S (0.000, 0.730, 0.000): 4 Ta at 2.40–2.51 Å
   S (0.000, 0.295, 0.500): 5 Ta at 2.52–2.55 Å